## Crystal structure (computed, ±0.03 eV per atom)

Li2Ba6Ti16O39
Space group C2/m (No. 12), 126 atoms in the conventional cell
Cell: a = 15.076 Å, b = 11.639 Å, c = 9.061 Å, β = 98.51 °
Ba ×4 at 0.5523 0.5000 0.2714; neighbours 11 O at 2.68–3.15 Å
Ba ×8 at 0.9494 0.6618 0.7317; neighbours 11 O at 2.64–3.25 Å
Li ×4 at 0.7665 0.5000 0.7395; neighbours 6 O at 1.89–2.48 Å
Ti ×8 at 0.6714 0.6615 0.9365; neighbours 6 O at 1.82–2.14 Å
Ti ×8 at 0.7425 0.6694 0.2699; neighbours 6 O at 1.84–2.10 Å
Ti ×4 at 0.8349 0.5000 0.0568; neighbours 6 O at 1.73–2.32 Å
Ti ×8 at 0.8798 0.8381 0.4032; neighbours 6 O at 1.89–2.06 Å
Ti ×4 at 0.8774 0.5000 0.4157; neighbours 6 O at 1.72–2.16 Å
O ×4 at 0.6136 0.5000 0.5940; neighbours 2 Ti at 1.89 Å, 1 Li at 2.48 Å, 2 Ba at 2.93 Å
O ×4 at 0.7007 0.5000 0.9378; neighbours 3 Ti at 1.93–2.15 Å, 1 Li at 2.18 Å
O ×4 at 0.7595 0.5000 0.2627; neighbours 4 Ti at 1.99–2.32 Å, 1 Ba at 3.14 Å
O ×8 at 0.7351 0.6698 0.7404; neighbours 3 Ti at 1.91–2.14 Å, 1 Li at 2.03 Å, 1 Ba at 3.25 Å
O ×8 at 0.7986 0.6677 0.0710; neighbours 4 Ti at 2.04–2.12 Å
O ×8 at 0.8626 0.6680 0.3839; neighbours 3 Ti at 1.95–2.00 Å, 2 Ba at 3.16–3.23 Å
O ×8 at 0.3315 0.3330 0.5862; neighbours 2 Ti at 1.84–1.91 Å, 2 Ba at 2.80–2.86 Å
O ×4 at 0.8377 0.5000 0.5843; neighbours 1 Ti at 1.72 Å, 1 Li at 1.89 Å, 2 Ba at 2.74 Å
O ×8 at 0.8683 0.8318 0.8815; neighbours 2 Ti at 1.84–2.00 Å, 2 Ba at 2.77 Å
O ×4 at 0.8829 0.5000 0.8948; neighbours 1 Ti at 1.73 Å, 1 Li at 2.08 Å, 2 Ba at 2.68 Å
O ×4 at 0.9285 0.5000 0.2050; neighbours 2 Ti at 1.80–2.16 Å, 2 Ba at 2.64 Å
O ×8 at 0.9286 0.8361 0.2026; neighbours 2 Ti at 1.82–2.06 Å, 2 Ba at 2.68–2.74 Å
O ×4 at 0.0000 0.1834 0.5000; neighbours 2 Ti at 1.91 Å, 4 Ba at 2.95–3.15 Å
O ×2 at 0.0000 0.5000 0.5000; neighbours 2 Ti at 1.89 Å, 4 Ba at 3.00 Å
Volume 786.2 Å³ per formula unit, formation energy -209.74 eV per formula unit